Polymorphs of SrMg14Ga (computed, machine-learned potential, ±10 kJ/mol)

A) P-6m2, 382.7 Å³ per formula unit, relative energy 31.8 kJ/mol; a = 6.521 Å, c = 10.392 Å
   Sr: 12 Mg at 3.26–3.35 Å
   Mg: 10 to 12 Mg at 3.09–3.40 Å, 0 to 2 Sr at 3.26–3.35 Å, 0 to 2 Ga at 3.07–3.26 Å
   Ga: 12 Mg at 3.07–3.26 Å

B) Amm2, 380.5 Å³ per formula unit, relative energy 0.0 kJ/mol; a = 10.386 Å, b = 6.368 Å, c = 11.504 Å
   Sr: 2 Ga at 3.20 Å, 10 Mg at 3.27–3.33 Å
   Mg: 8 to 12 Mg at 3.09–3.37 Å, 0 to 1 Ga at 2.95–3.21 Å, 0 to 2 Sr at 3.27–3.33 Å
   Ga: 8 Mg at 2.95–3.21 Å, 2 Sr at 3.20 Å

---

Polymorphs of SrMg14Hf (±2 kcal/mol)

1) P4/mmm, 380.4 Å³ per formula unit, energy above the lowest 0.0 kcal/mol; a = 6.793 Å, c = 8.244 Å
   Sr (0.000, 0.000, 0.000): 14 Mg at 3.33–4.12 Å
   Hf (0.500, 0.500, 0.000): 12 Mg at 3.12–3.40 Å
   Mg (0.000, 0.000, 0.500): 12 Mg at 3.22–3.40 Å, 2 Sr at 4.12 Å
   Mg (0.500, 0.500, 0.500): 12 Mg at 3.00–3.40 Å
   Mg (0.500, 0.000, 0.000): 8 Mg at 3.22 Å, 2 Hf at 3.40 Å, 2 Sr at 3.40 Å
   Mg (0.500, 0.000, 0.500): 12 Mg at 3.11–3.40 Å
   Mg (0.265, 0.735, 0.260): 8 Mg at 3.00–3.22 Å, 1 Hf at 3.12 Å, 1 Sr at 3.33 Å

2) P-6m2, 386.2 Å³ per formula unit, energy above the lowest 10.4 kcal/mol; a = 6.571 Å, c = 10.330 Å
   Sr (0.000, 0.000, 0.000): 12 Mg at 3.29–3.33 Å
   Hf (0.000, 0.000, 0.500): 12 Mg at 3.10–3.29 Å
   Mg (0.014, 0.507, 0.000): 10 Mg at 3.15–3.42 Å, 2 Sr at 3.29 Å
   Mg (0.998, 0.499, 0.500): 10 Mg at 3.09–3.31 Å, 2 Hf at 3.29 Å
   Mg (0.168, 0.832, 0.264): 10 Mg at 3.09–3.31 Å, 1 Hf at 3.10 Å, 1 Sr at 3.33 Å
   Mg (0.667, 0.333, 0.243): 12 Mg at 3.19–3.29 Å

---

Polymorphs of SrMg14HfO16 (±7 meV/atom)

A) P4/mmm, 323.6 Å³ per formula unit, energy above the lowest 0 meV/atom
   Sr: 6 O at 2.18–2.33 Å
   Hf: 6 O at 2.18–2.22 Å
   Mg: 6 O at 1.98–2.23 Å
   O: 4 to 6 Mg at 1.98–2.23 Å, 0 to 2 Sr at 2.18–2.33 Å, 0 to 2 Hf at 2.18–2.22 Å
B) Pmmm, 328.2 Å³ per formula unit, energy above the lowest 6 meV/atom
   Sr: 6 O at 2.19–2.36 Å
   Hf: 6 O at 2.04–2.27 Å
   Mg: 6 O at 1.97–2.28 Å
   O: 4 to 6 Mg at 1.97–2.28 Å, 0 to 2 Sr at 2.19–2.36 Å, 0 to 2 Hf at 2.04–2.27 Å